Crystal structure (calculated, ±5 kJ/mol per atom)

### CeEuAg2
Space group Fm-3m (No. 225), 16 atoms in the conventional cell
Cell: a = 7.522 Å
Ce ×4 at 0.5000 0.0000 0.5000; neighbours 8 Ag at 3.26 Å, 6 Eu at 3.76 Å
Eu ×4 at 0.0000 0.0000 0.5000; neighbours 8 Ag at 3.26 Å, 6 Ce at 3.76 Å
Ag ×8 at 0.7500 0.7500 0.2500; neighbours 4 Eu at 3.26 Å, 4 Ce at 3.26 Å
Volume 106.4 Å³ per formula unit, formation energy -82 kJ/mol